## Relaxed crystal structures (computed, ±5 kJ/mol per atom)

### Li3Cr
Space group P6_3/mmc (No. 194), 8 atoms in the conventional cell
Cell: a = 5.908 Å, c = 4.864 Å
Li ×6 at 0.3388 0.1694 0.7500
Cr ×2 at 0.6667 0.3333 0.2500
Volume 73.5 Å³ per formula unit, formation energy 138 kJ/mol

---

### Li3Cr
Space group Pm-3m (No. 221), 4 atoms in the conventional cell
Cell: a = 4.178 Å
Li ×3 at 0.5000 0.0000 0.5000
Cr ×1 at 0.0000 0.0000 0.0000
Volume 72.9 Å³ per formula unit, formation energy 137 kJ/mol

---

### LiMg14Cr
Space group Amm2 (No. 38), 32 atoms in the conventional cell
Cell: a = 10.102 Å, b = 6.351 Å, c = 10.923 Å
Li ×2 at 0.0000 0.5000 0.8333
Mg ×2 at 0.5000 0.5000 0.8346
Mg ×2 at 0.5000 0.0000 0.8342
Mg ×4 at 0.0000 0.2505 0.5851
Mg ×4 at 0.5000 0.2490 0.5830
Mg ×8 at 0.2415 0.2517 0.4142
Mg ×4 at 0.2493 0.5000 0.6670
Mg ×4 at 0.2445 0.0000 0.6687
Cr ×2 at 0.0000 0.0000 0.8338
Volume 350.4 Å³ per formula unit, formation energy 92 kJ/mol


## Relaxed crystal structure (±3 kJ/mol per atom)

### LiMg6CrO8
Space group P4/mmm (No. 123), 16 atoms in the conventional cell
Cell: a = 4.135 Å, c = 8.460 Å
Li ×1 at 0.0000 0.0000 0.0000
Mg ×1 at 0.5000 0.5000 0.0000
Mg ×1 at 0.5000 0.5000 0.5000
Mg ×4 at 0.0000 0.5000 0.2361
Cr ×1 at 0.0000 0.0000 0.5000
O ×2 at 0.0000 0.0000 0.2701
O ×2 at 0.5000 0.5000 0.2538
O ×2 at 0.0000 0.5000 0.0000
O ×2 at 0.0000 0.5000 0.5000
Volume 144.6 Å³ per formula unit, formation energy -4475 kJ/mol
Same arrangement of atoms: Mg6CuVO8, NaMg6YO8, Mg6CdCoO8, Mg6CoBiO8